Crystal structures of CaTi2O6 (calculated, machine-learned potential, ±7 meV/atom)

a) P2_1/c, 115.5 Å³ per formula unit, energy above the lowest 1 meV/atom; a = 9.990 Å, b = 8.884 Å, c = 5.204 Å, β = 90.0 °
   Ca: 6 O at 2.31–2.42 Å
   Ti: 6 O at 1.83–2.21 Å, 1 to 2 Ti at 2.80–2.82 Å
   O: 2 Ti at 1.83–2.21 Å, 1 Ca at 2.31–2.42 Å
b) C2/m, 115.7 Å³ per formula unit, energy above the lowest 5 meV/atom; a = 5.253 Å, b = 8.787 Å, c = 5.017 Å, β = 91.9 °
   Ca: 6 O at 2.32–2.43 Å
   Ti: 6 O at 1.87–2.13 Å, 2 Ti at 2.82 Å
   O: 2 Ti at 1.87–2.13 Å, 1 Ca at 2.32–2.43 Å
c) C2/c, 115.4 Å³ per formula unit, energy above the lowest 0 meV/atom; a = 11.172 Å, b = 9.095 Å, c = 5.015 Å, β = 115.1 °
   Ca: 6 O at 2.32–2.42 Å
   Ti: 6 O at 1.83–2.20 Å, 1 Ti at 2.82 Å
   O: 2 Ti at 1.83–2.20 Å, 1 Ca at 2.32–2.42 Å

* * *

Crystal structures of CaTi2S4 (±5 kJ/mol)

A) Fd-3m, 154.2 Å³ per formula unit, energy above the lowest 111.5 kJ/mol; a = 10.725 Å; origin choice 2
   Ca (0.875, 0.875, 0.875): 4 S at 2.62 Å
   Ti (0.000, 0.000, 0.500): 6 S at 2.52 Å
   S (0.234, 0.234, 0.734): 3 Ti at 2.52 Å, 1 Ca at 2.62 Å
B) P2/m, 138.2 Å³ per formula unit, energy above the lowest 0.0 kJ/mol; a = 5.958 Å, b = 3.554 Å, c = 6.840 Å, β = 107.4 °
   Ca (0.500, 0.000, 0.500): 6 S at 2.74 Å
   Ti (0.000, 0.000, 0.000): 6 S at 2.43–2.48 Å
   Ti (0.500, 0.500, 0.000): 6 S at 2.48 Å
   S (0.765, 0.500, 0.779): 3 Ti at 2.48 Å, 2 Ca at 2.74 Å
   S (0.258, 0.000, 0.784): 3 Ti at 2.43–2.48 Å, 1 Ca at 2.74 Å
C) Imma, 149.6 Å³ per formula unit, energy above the lowest 139.9 kJ/mol; a = 7.358 Å, b = 7.552 Å, c = 10.772 Å
   Ca (0.500, 0.500, 0.500): 6 S at 2.72–2.76 Å
   Ti (0.000, 0.750, 0.623): 4 S at 2.31–2.40 Å
   Ti (0.750, 0.750, 0.250): 6 S at 2.49–2.55 Å
   S (0.500, 0.017, 0.756): 3 Ti at 2.40–2.55 Å, 1 Ca at 2.76 Å
   S (0.265, 0.750, 0.019): 2 Ti at 2.31–2.49 Å, 2 Ca at 2.72 Å
D) I4_1/amd, 153.6 Å³ per formula unit, energy above the lowest 111.2 kJ/mol; a = 7.411 Å, c = 11.189 Å; origin choice 2
   Ca (0.500, 0.750, 0.875): 4 S at 2.62 Å
   Ti (0.750, 0.750, 0.250): 6 S at 2.51–2.54 Å
   S (0.500, 0.524, 0.274): 3 Ti at 2.51–2.54 Å, 1 Ca at 2.62 Å
E) C2/m, 140.0 Å³ per formula unit, energy above the lowest 9.2 kJ/mol; a = 14.292 Å, b = 3.540 Å, c = 5.965 Å, β = 111.9 °
   Ca (0.500, 0.500, 0.500): 6 S at 2.76–2.81 Å
   Ti (0.256, 0.000, 0.776): 6 S at 2.43–2.53 Å
   S (0.147, 0.500, 0.495): 3 Ti at 2.49–2.53 Å, 2 Ca at 2.76 Å
   S (0.137, 0.000, 0.981): 3 Ti at 2.43 Å, 1 Ca at 2.81 Å

* * *

Crystal structures of CaTi3V5O16 (±16 kJ/mol)

A) P1, 276.7 Å³ per formula unit, energy above the lowest 23.1 kJ/mol
   Ca: 7 O at 2.09–2.74 Å
   Ti: 6 O at 1.85–2.23 Å, 0 to 1 V at 2.85 Å
   V: 6 O at 1.71–2.11 Å, 0 to 1 V at 2.87 Å, 0 to 1 Ti at 2.85 Å
   O: 1 to 3 V at 1.71–2.11 Å, 0 to 2 Ti at 1.85–2.23 Å, 0 to 1 Ca at 2.09–2.74 Å

B) P1, 279.2 Å³ per formula unit, energy above the lowest 0.0 kJ/mol
   Ca: 7 O at 2.08–2.82 Å
   Ti: 6 O at 1.82–2.34 Å
   V: 6 O at 1.72–2.14 Å
   O: 0 to 2 Ti at 1.82–2.34 Å, 1 to 3 V at 1.72–2.14 Å, 0 to 1 Ca at 2.08–2.82 Å

C) P1, 315.1 Å³ per formula unit, energy above the lowest 158.7 kJ/mol
   Ca: 6 O at 2.25–2.47 Å
   Ti: 5 to 6 O at 1.66–2.15 Å, 0 to 1 V at 2.88 Å
   V: 5 to 6 O at 1.62–2.28 Å, 0 to 1 V at 2.86 Å, 0 to 1 Ti at 2.88 Å
   O: 0 to 2 Ti at 1.66–2.15 Å, 0 to 4 V at 1.62–2.28 Å, 0 to 1 Ca at 2.25–2.47 Å

* * *

Crystal structures of CaTi4O8 (±8 kJ/mol)

a) R-3m, 168.4 Å³ per formula unit, relative energy 0.0 kJ/mol
   Ca: 6 O at 2.39 Å
   Ti: 6 O at 1.97–2.06 Å
   O: 3 Ti at 1.97–2.06 Å, 0 to 1 Ca at 2.39 Å
b) Cm, 148.2 Å³ per formula unit, relative energy 3.9 kJ/mol
   Ca: 7 O at 2.30–2.89 Å
   Ti: 6 O at 1.88–2.14 Å
   O: 3 Ti at 1.88–2.14 Å, 0 to 2 Ca at 2.30–2.89 Å